# Polymorphs of Pr3Ni4Ge4 (calculated, ±7 meV/atom)

a) Immm, 202.8 Å³ per formula unit, energy above the lowest 69 meV/atom; a = 4.114 Å, b = 4.140 Å, c = 23.818 Å
   Pr (0.500, 0.000, 0.000): 4 Ge at 3.14 Å, 8 Ni at 3.15 Å, 8 Pr at 4.11–4.14 Å
   Pr (0.000, 0.000, 0.351): 7 Ni at 3.13–3.61 Å, 8 Ge at 3.14–3.18 Å, 6 Pr at 4.11–4.14 Å
   Ni (0.000, 0.500, 0.050): 1 Ni at 2.37 Å, 2 Ge at 2.39 Å, 6 Pr at 3.13–3.15 Å
   Ni (0.000, 0.000, 0.200): 5 Ge at 2.38 Å, 5 Pr at 3.16–3.61 Å
   Ge (0.500, 0.000, 0.250): 4 Ni at 2.38 Å, 4 Pr at 3.16 Å
   Ge (0.000, 0.000, 0.100): 3 Ni at 2.38 Å, 6 Pr at 3.14 Å

b) Immm, 202.3 Å³ per formula unit, energy above the lowest 0 meV/atom; a = 4.082 Å, b = 4.156 Å, c = 23.850 Å
   Pr (0.000, 0.000, 0.650): 7 Ge at 3.09–3.62 Å, 8 Ni at 3.15 Å, 6 Pr at 4.08–4.16 Å
   Pr (0.500, 0.000, 0.000): 4 Ni at 3.12 Å, 8 Ge at 3.17 Å, 8 Pr at 4.08–4.16 Å
   Ni (0.500, 0.000, 0.751): 4 Ge at 2.38–2.42 Å, 4 Ni at 2.91 Å, 4 Pr at 3.15 Å
   Ni (0.000, 0.000, 0.901): 3 Ge at 2.35–2.38 Å, 6 Pr at 3.12–3.16 Å
   Ge (0.000, 0.000, 0.802): 5 Ni at 2.38–2.42 Å, 5 Pr at 3.13–3.62 Å
   Ge (0.500, 0.000, 0.553): 2 Ni at 2.35 Å, 1 Ge at 2.52 Å, 6 Pr at 3.09–3.17 Å

# Polymorphs of Pr3Y (±0.6 kcal/mol)

a) P6_3/mmc, 135.5 Å³ per formula unit, relative energy 0.2 kcal/mol; a = 7.310 Å, c = 5.856 Å
   Pr (0.167, 0.335, 0.250): 4 Y at 3.60–3.65 Å, 8 Pr at 3.61–3.67 Å
   Y (0.333, 0.667, 0.750): 12 Pr at 3.60–3.65 Å
b) I4/mmm, 133.6 Å³ per formula unit, relative energy 0.1 kcal/mol; a = 5.120 Å, c = 10.188 Å
   Pr (0.500, 0.000, 0.750): 4 Y at 3.61 Å, 8 Pr at 3.61 Å
   Pr (0.000, 0.000, 0.500): 8 Pr at 3.61 Å, 4 Y at 3.62 Å
   Y (0.000, 0.000, 0.000): 12 Pr at 3.61 Å
c) Pm-3m, 133.5 Å³ per formula unit, relative energy 0.0 kcal/mol; a = 5.111 Å
   Pr (0.000, 0.500, 0.500): 8 Pr at 3.61 Å, 4 Y at 3.61 Å
   Y (0.000, 0.000, 0.000): 12 Pr at 3.61 Å